Crystal structure (computed, machine-learned potential, ±0.05 eV/atom)

BaMgH4
Space group Cmcm (No. 63), 24 atoms in the conventional cell
Cell: a = 4.137 Å, b = 13.533 Å, c = 5.626 Å
Ba ×4; neighbours 13 H at 2.63–3.11 Å
Mg ×4; neighbours 6 H at 1.86–2.08 Å
H ×8; neighbours 1 Mg at 1.86 Å, 3 Ba at 2.63–2.72 Å
H ×4; neighbours 2 Mg at 2.08 Å, 3 Ba at 2.90–2.97 Å
H ×4; neighbours 2 Mg at 1.92 Å, 4 Ba at 3.11 Å
Volume 78.7 Å³ per formula unit, formation energy -0.493 eV/atom